SmAgAs2 polymorphs (calculated, from a machine-learned potential, ±0.6 kcal/mol)

1) Pnma, 82.4 Å³ per formula unit, energy above the lowest 0.0 kcal/mol; a = 20.719 Å, b = 3.971 Å, c = 4.007 Å
   Sm (0.615, 0.750, 0.728): 8 As at 2.96–3.14 Å, 4 Ag at 3.43–3.44 Å, 4 Sm at 3.97–4.01 Å
   Ag (0.750, 0.250, 0.728): 4 As at 2.75 Å, 4 Ag at 2.82 Å, 4 Sm at 3.43–3.44 Å
   As (0.659, 0.250, 0.228): 4 Ag at 2.75 Å, 4 Sm at 2.96 Å
   As (0.502, 0.750, 0.208): 2 As at 2.59 Å, 4 Sm at 3.04–3.14 Å

2) P2_1/m, 82.4 Å³ per formula unit, energy above the lowest 0.0 kcal/mol; a = 4.005 Å, b = 3.974 Å, c = 10.358 Å, β = 91.0 °
   Sm (0.738, 0.750, 0.230): 8 As at 2.96–3.14 Å, 4 Ag at 3.43 Å, 4 Sm at 3.97–4.01 Å
   Ag (0.250, 0.750, 0.500): 4 As at 2.75 Å, 4 Ag at 2.82 Å, 4 Sm at 3.43 Å
   As (0.758, 0.750, 0.683): 4 Ag at 2.75 Å, 4 Sm at 2.96 Å
   As (0.208, 0.750, 0.003): 2 As at 2.59 Å, 4 Sm at 3.04–3.14 Å


SmAl polymorphs (±0.3 kcal/mol)

1) Pbcm, 48.0 Å³ per formula unit, relative energy 0.0 kcal/mol; a = 5.894 Å, b = 11.586 Å, c = 5.624 Å
   Sm (0.162, 0.512, 0.750): 8 Al at 3.11–3.39 Å, 9 Sm at 3.31–4.89 Å
   Sm (0.402, 0.833, 0.750): 8 Al at 3.11–3.52 Å, 9 Sm at 3.31–4.92 Å
   Al (0.925, 0.750, 0.500): 4 Al at 2.73–2.81 Å, 8 Sm at 3.28–3.52 Å
   Al (0.661, 0.599, 0.750): 2 Al at 2.73 Å, 8 Sm at 3.11–3.30 Å
2) Pm-3m, 47.8 Å³ per formula unit, relative energy 1.2 kcal/mol; a = 3.629 Å
   Sm (0.000, 0.000, 0.000): 8 Al at 3.14 Å, 6 Sm at 3.63 Å
   Al (0.500, 0.500, 0.500): 8 Sm at 3.14 Å


SmAl3B4O12 polymorphs (±7 meV/atom)

1) C2/c, 180.6 Å³ per formula unit, relative energy 0 meV/atom
   Sm: 12 O at 2.34–3.11 Å
   Al: 6 O at 1.84–1.94 Å
   B: 3 O at 1.36–1.38 Å
   O: 1 B at 1.36–1.38 Å, 1 to 2 Al at 1.84–1.94 Å, 0 to 2 Sm at 2.34–3.11 Å
2) R32, 180.5 Å³ per formula unit, relative energy 1 meV/atom
   Sm: 12 O at 2.35–3.06 Å
   Al: 6 O at 1.85–1.93 Å
   B: 3 O at 1.36–1.38 Å
   O: 1 B at 1.36–1.38 Å, 1 to 2 Al at 1.85–1.93 Å, 0 to 2 Sm at 2.35–3.06 Å


SmAl4 polymorphs (±0.8 kcal/mol)

A) Imma, 96.2 Å³ per formula unit, relative energy 0.0 kcal/mol; a = 4.419 Å, b = 6.355 Å, c = 13.708 Å
   Sm (0.000, 0.250, 0.386): 13 Al at 3.09–3.18 Å, 6 Sm at 4.33–4.46 Å
   Al (0.500, 0.500, 0.500): 2 Al at 2.72 Å, 4 Sm at 3.14 Å
   Al (0.500, 0.750, 0.113): 6 Al at 2.84–2.93 Å, 3 Sm at 3.11–3.18 Å
   Al (0.000, 0.962, 0.198): 7 Al at 2.63–2.93 Å, 3 Sm at 3.09–3.16 Å

B) I4/mmm, 100.4 Å³ per formula unit, relative energy 7.3 kcal/mol; a = 4.239 Å, c = 11.178 Å
   Sm (0.000, 0.000, 0.000): 16 Al at 3.25–3.51 Å, 4 Sm at 4.24 Å
   Al (0.500, 0.500, 0.889): 5 Al at 2.49–2.63 Å, 4 Sm at 3.25 Å
   Al (0.000, 0.500, 0.750): 8 Al at 2.63–3.00 Å, 4 Sm at 3.51 Å